# Crystal structures (computed, ±1.2 kcal/mol per atom)

### SnH2C4O3
Space group P2_1/c (No. 14), 40 atoms in the conventional cell
Cell: a = 5.081 Å, b = 11.647 Å, c = 9.313 Å, β = 107.05 °
Sn ×4 at 0.4330 0.2690 0.7469; neighbours 1 C at 2.19 Å, 3 O at 2.31–2.53 Å
H ×4 at 0.1638 0.0634 0.7099; neighbours 1 O at 0.98 Å
H ×4 at 0.0298 0.1144 0.8271; neighbours 1 O at 0.97 Å
C ×4 at 0.4873 0.4528 0.9402; neighbours 2 O at 1.25–1.27 Å, 1 C at 1.54 Å
C ×4 at 0.3972 0.9697 0.9842; neighbours 2 C at 1.22–1.36 Å
C ×4 at 0.0614 0.3590 0.6148; neighbours 1 C at 1.23 Å, 1 Sn at 2.19 Å
C ×4 at 0.8397 0.4083 0.5629; neighbours 2 C at 1.23–1.36 Å
O ×4 at 0.5948 0.4685 0.8375; neighbours 1 C at 1.25 Å, 1 Sn at 2.53 Å
O ×4 at 0.3554 0.3621 0.9502; neighbours 1 C at 1.27 Å, 1 Sn at 2.31 Å
O ×4 at 0.0768 0.1322 0.7362; neighbours 2 H at 0.97 Å, 1 Sn at 2.39 Å
Volume 131.7 Å³ per formula unit, formation energy -81 kcal/mol

---

### Co2Gd2I
Space group P6_3/mmc (No. 194), 10 atoms in the conventional cell
Cell: a = 3.976 Å, c = 16.839 Å
Gd ×4 at 0.0000 0.0000 0.6056; neighbours 6 Co at 2.89–2.92 Å, 3 I at 3.34 Å
Co ×4 at 0.6667 0.3333 0.0018; neighbours 3 Co at 2.30 Å, 6 Gd at 2.89–2.92 Å
I ×2 at 0.6667 0.3333 0.7500; neighbours 6 Gd at 3.34 Å
Volume 115.3 Å³ per formula unit, formation energy -72 kcal/mol

---

### MgMo3WTe4Se2S2
Space group R3m (No. 160), 39 atoms in the conventional cell
Cell: a = 3.371 Å, c = 118.332 Å
Mg ×3 at 0.6667 0.3333 0.2223; neighbours 1 S at 2.63 Å, 1 Se at 2.81 Å
Te ×3 at 0.0000 0.0000 0.3278; neighbours 3 W at 2.69 Å
Te ×3 at 0.3333 0.6667 0.1121; neighbours 3 Mo at 2.69 Å
Te ×3 at 0.3333 0.6667 0.1434; neighbours 3 Mo at 2.69 Å
Te ×3 at 0.0000 0.0000 0.2963; neighbours 3 W at 2.70 Å
Mo ×3 at 0.6667 0.3333 0.1277; neighbours 6 Te at 2.69 Å, 6 Mo at 3.37 Å
Mo ×3 at 0.0000 0.0000 0.2571; neighbours 6 S at 2.45 Å
Mo ×3 at 0.3333 0.6667 0.1847; neighbours 6 Se at 2.54 Å
W ×3 at 0.6667 0.3333 0.3121; neighbours 6 Te at 2.69 Å, 6 W at 3.37 Å
Se ×3 at 0.6667 0.3333 0.1986; neighbours 3 Mo at 2.54 Å, 1 Mg at 2.81 Å
Se ×3 at 0.6667 0.3333 0.1709; neighbours 3 Mo at 2.54 Å
S ×3 at 0.6667 0.3333 0.2445; neighbours 3 Mo at 2.45 Å, 1 Mg at 2.63 Å
S ×3 at 0.6667 0.3333 0.2696; neighbours 3 Mo at 2.45 Å
Volume 388.2 Å³ per formula unit, formation energy -128 kcal/mol

---

### Pu2O3
Space group Ia-3 (No. 206), 80 atoms in the conventional cell
Cell: a = 10.972 Å
Pu ×24 at 0.7244 0.5000 0.2500; neighbours 6 O at 2.31–2.42 Å
Pu ×8 at 0.5000 0.5000 0.0000; neighbours 6 O at 2.36 Å
O ×48 at 0.8975 0.3614 0.6287; neighbours 4 Pu at 2.31–2.42 Å
Volume 82.6 Å³ per formula unit, formation energy -400 kcal/mol

---

### OsN
Space group P4_2/mmc (No. 131), 4 atoms in the conventional cell
Cell: a = 2.669 Å, c = 6.114 Å
Os ×2 at 0.5000 0.0000 0.5000; neighbours 4 N at 2.03 Å, 4 Os at 2.67 Å
N ×2 at 0.0000 0.0000 0.7500; neighbours 4 Os at 2.03 Å
Volume 21.8 Å³ per formula unit, formation energy 36 kcal/mol

---

### Li4MnVW2O12
Space group P1 (No. 1), 20 atoms in the conventional cell
Cell: a = 4.966 Å, b = 5.300 Å, c = 7.516 Å, α = 95.04 °, β = 90.87 °, γ = 90.15 °
Li ×1 at 0.9983 0.4310 0.2949; neighbours 6 O at 1.97–2.33 Å
Li ×1 at 0.5133 0.9008 0.7799; neighbours 6 O at 2.00–2.42 Å
Li ×1 at 0.9973 0.4481 0.7732; neighbours 6 O at 1.96–2.42 Å
Li ×1 at 0.4927 0.9131 0.2985; neighbours 6 O at 1.99–2.20 Å
Mn ×1 at 0.4988 0.4992 0.4962; neighbours 6 O at 1.90–2.21 Å
V ×1 at 0.9956 0.9687 0.0273; neighbours 6 O at 1.68–2.26 Å
W ×1 at 0.0150 0.0042 0.5223; neighbours 6 O at 1.77–2.27 Å
W ×1 at 0.4880 0.4645 0.9963; neighbours 6 O at 1.79–2.20 Å
O ×1 at 0.2992 0.2002 0.4270; neighbours 1 Mn at 1.90 Å, 1 W at 1.93 Å, 2 Li at 1.99–2.21 Å
O ×1 at 0.1319 0.0245 0.7472; neighbours 1 W at 1.77 Å, 2 Li at 2.02–2.34 Å, 1 V at 2.26 Å
O ×1 at 0.3020 0.8378 0.0615; neighbours 1 V at 1.70 Å, 2 Li at 2.01–2.42 Å, 1 W at 2.20 Å
O ×1 at 0.1953 0.7106 0.4296; neighbours 1 W at 1.88 Å, 1 Mn at 1.97 Å, 2 Li at 1.97–2.13 Å
O ×1 at 0.8147 0.7134 0.9291; neighbours 1 V at 1.73 Å, 2 Li at 1.98–2.15 Å, 1 W at 2.18 Å
O ×1 at 0.3783 0.5441 0.7687; neighbours 1 W at 1.87 Å, 2 Li at 1.96–2.00 Å, 1 Mn at 2.14 Å
O ×1 at 0.6305 0.5355 0.2203; neighbours 1 W at 1.82 Å, 2 Li at 2.00–2.15 Å, 1 Mn at 2.21 Å
O ×1 at 0.1740 0.3221 0.0541; neighbours 1 W at 1.81 Å, 2 Li at 2.06–2.42 Å, 1 V at 2.06 Å
O ×1 at 0.8177 0.3144 0.5414; neighbours 1 Mn at 1.91 Å, 1 W at 1.91 Å, 2 Li at 2.02–2.21 Å
O ×1 at 0.6896 0.1953 0.9238; neighbours 1 W at 1.79 Å, 2 Li at 2.01–2.39 Å, 1 V at 2.12 Å
O ×1 at 0.8703 0.0094 0.2345; neighbours 1 V at 1.68 Å, 2 Li at 2.02–2.33 Å, 1 W at 2.27 Å
O ×1 at 0.6976 0.8207 0.5457; neighbours 1 W at 1.87 Å, 1 Mn at 1.97 Å, 2 Li at 2.01–2.20 Å
Volume 197.0 Å³ per formula unit, formation energy -1067 kcal/mol

---

### Na6Zn4Ga4SiS11O48
Space group P1 (No. 1), 222 atoms in the conventional cell
Cell: a = 8.493 Å, b = 14.694 Å, c = 21.608 Å, α = 90.15 °, β = 90.19 °, γ = 90.01 °
Na: neighbours 6 to 9 O at 2.21–3.02 Å
Zn: neighbours 5 to 6 O at 1.90–2.35 Å
Ga: neighbours 6 O at 1.79–2.13 Å
Si: neighbours 4 O at 1.60–1.64 Å
S: neighbours 4 O at 1.44–1.50 Å
O: neighbours 0 to 1 S at 1.44–1.50 Å, 0 to 1 Ga at 1.79–2.13 Å, 0 to 3 Na at 2.21–3.02 Å, 0 to 1 Zn at 1.90–2.35 Å, 0 to 1 Si at 1.60–1.64 Å
Volume 898.9 Å³ per formula unit, formation energy -3218 kcal/mol

---

### BaLa2O4
Space group Cc (No. 9), 84 atoms in the conventional cell
Cell: a = 10.912 Å, b = 6.493 Å, c = 23.272 Å, β = 90.33 °
Ba ×4 at 0.6751 0.0840 0.6503; neighbours 6 O at 2.61–3.41 Å
Ba ×4 at 0.5018 0.5807 0.7738; neighbours 6 O at 2.56–3.23 Å
Ba ×4 at 0.3479 0.9197 0.3624; neighbours 7 O at 2.66–3.55 Å
La ×4 at 0.6703 0.0866 0.8028; neighbours 6 O at 2.34–2.53 Å
La ×4 at 0.6636 0.1002 0.9469; neighbours 6 O at 2.32–2.55 Å
La ×4 at 0.5038 0.6085 0.9307; neighbours 6 O at 2.36–2.51 Å
La ×4 at 0.4987 0.4223 0.0811; neighbours 5 O at 2.29–2.54 Å
La ×4 at 0.3345 0.0924 0.5478; neighbours 6 O at 2.36–2.51 Å
La ×4 at 0.3333 0.0825 0.6960; neighbours 6 O at 2.34–2.58 Å
O ×4 at 0.8487 0.0620 0.0070; neighbours 4 La at 2.44–2.54 Å
O ×4 at 0.3300 0.6738 0.8730; neighbours 3 La at 2.36–2.55 Å, 2 Ba at 2.66–3.04 Å
O ×4 at 0.8003 0.1048 0.2437; neighbours 2 La at 2.34 Å, 3 Ba at 2.60–3.47 Å
O ×4 at 0.6457 0.8085 0.8778; neighbours 3 La at 2.37–2.53 Å, 2 Ba at 2.68–3.23 Å
O ×4 at 0.5512 0.6975 0.3733; neighbours 3 La at 2.45–2.52 Å, 2 Ba at 2.66–2.98 Å
O ×4 at 0.4849 0.9764 0.7622; neighbours 2 La at 2.34–2.36 Å, 3 Ba at 2.59–3.41 Å
O ×4 at 0.4756 0.0382 0.4726; neighbours 3 La at 2.32–2.51 Å, 1 Ba at 3.01 Å
O ×4 at 0.4676 0.7435 0.1192; neighbours 3 La at 2.29–2.58 Å, 1 Ba at 2.62 Å
O ×4 at 0.3602 0.8136 0.6172; neighbours 3 La at 2.31–2.55 Å, 1 Ba at 2.63 Å
O ×4 at 0.1893 0.8731 0.7418; neighbours 2 La at 2.34 Å, 3 Ba at 2.56–3.55 Å
O ×4 at 0.6806 0.6952 0.6224; neighbours 3 La at 2.33–2.51 Å, 1 Ba at 2.61 Å
O ×4 at 0.1376 0.9237 0.9980; neighbours 4 La at 2.43–2.46 Å
Volume 137.4 Å³ per formula unit, formation energy -550 kcal/mol


# Crystal structures (±0.07 eV/atom)

### Sr8V6O19
Space group P1 (No. 1), 33 atoms in the conventional cell
Cell: a = 5.852 Å, b = 8.474 Å, c = 11.557 Å, α = 80.56 °, β = 88.08 °, γ = 73.75 °
Sr ×1 at 0.7041 0.5608 0.1782
Sr ×1 at 0.8858 0.1519 0.4403
Sr ×1 at 0.4977 0.0011 0.2124
Sr ×1 at 0.7427 0.5544 0.5080
Sr ×1 at 0.1644 0.7028 0.3739
Sr ×1 at 0.5067 0.9902 0.8883
Sr ×1 at 0.0793 0.7695 0.6935
Sr ×1 at 0.2697 0.3819 0.9704
V ×1 at 0.9588 0.0964 0.9208
V ×1 at 0.5396 0.9196 0.5564
V ×1 at 0.6647 0.6141 0.8214
V ×1 at 0.8487 0.3232 0.7558
V ×1 at 0.0358 0.9277 0.1537
V ×1 at 0.3442 0.3258 0.3357
O ×1 at 0.1935 0.0708 0.0410
O ×1 at 0.3747 0.7805 0.5269
O ×1 at 0.3825 0.5942 0.8324
O ×1 at 0.6069 0.8403 0.7235
O ×1 at 0.3353 0.7677 0.1810
O ×1 at 0.8942 0.5393 0.7076
O ×1 at 0.8127 0.5739 0.9549
O ×1 at 0.8638 0.7722 0.2268
O ×1 at 0.8031 0.2725 0.6211
O ×1 at 0.0473 0.4177 0.3745
O ×1 at 0.0262 0.9339 0.8491
O ×1 at 0.7754 0.0152 0.0490
O ×1 at 0.8544 0.8483 0.5053
O ×1 at 0.0336 0.0341 0.2680
O ×1 at 0.1379 0.2361 0.8331
O ×1 at 0.3940 0.3236 0.1855
O ×1 at 0.6579 0.2410 0.8698
O ×1 at 0.4533 0.1176 0.4281
O ×1 at 0.5409 0.4415 0.3737
Volume 542.8 Å³ per formula unit, formation energy −2.779 eV/atom

---

### MnCoNiSn
Space group F-43m (No. 216), 16 atoms in the conventional cell
Cell: a = 6.031 Å
Mn ×4 at 0.0000 0.5000 0.5000
Co ×4 at 0.2500 0.2500 0.7500
Ni ×4 at 0.7500 0.7500 0.2500
Sn ×4 at 0.0000 0.0000 0.5000
Volume 54.8 Å³ per formula unit, formation energy −0.240 eV/atom
Same arrangement of atoms: VFeCoSi, TiFeCoAl, LiMgPdSb, LiMgPtSb

---

### UFe10Si2
Space group Fmmm (No. 69), 52 atoms in the conventional cell
Cell: a = 4.767 Å, b = 11.723 Å, c = 11.741 Å
U ×4 at 0.0000 0.5000 0.5000
Fe ×16 at 0.0000 0.1800 0.8227
Fe ×8 at 0.7500 0.5000 0.7500
Fe ×16 at 0.5000 0.3886 0.6099
Si ×8 at 0.7500 0.2500 0.5000
Volume 164.0 Å³ per formula unit, formation energy −0.102 eV/atom

---

### Rb2ZrO3
Space group Cmc2_1 (No. 36), 24 atoms in the conventional cell
Cell: a = 10.707 Å, b = 7.322 Å, c = 5.876 Å
Rb ×8 at 0.8370 0.6424 0.2526
Zr ×4 at 0.0000 0.9124 0.7375
O ×8 at 0.6251 0.5078 0.4928
O ×4 at 0.0000 0.6531 0.7118
Volume 115.2 Å³ per formula unit, formation energy −2.713 eV/atom

---

### FeOF
Space group P4_2/m (No. 84), 12 atoms in the conventional cell
Cell: a = 6.502 Å, c = 3.023 Å
Fe ×4 at 0.7407 0.2755 0.5000
O ×4 at 0.4511 0.2400 0.5000
F ×4 at 0.9457 0.7633 0.5000
Volume 32.0 Å³ per formula unit, formation energy −2.108 eV/atom

---

### YMn2S4
Space group C2 (No. 5), 28 atoms in the conventional cell
Cell: a = 11.129 Å, b = 8.739 Å, c = 7.851 Å, β = 129.47 °
Y ×2 at 0.0000 0.4335 0.0000
Y ×2 at 0.0000 0.3332 0.5000
Mn ×4 at 0.4995 0.3713 0.2541
Mn ×4 at 0.7718 0.1250 0.7884
S ×4 at 0.9874 0.1676 0.7827
S ×4 at 0.6927 0.3607 0.1902
S ×4 at 0.5405 0.0842 0.7449
S ×4 at 0.1977 0.8825 0.6869
Volume 147.4 Å³ per formula unit, formation energy −1.398 eV/atom

---

### AlCrF5
Space group Immm (No. 71), 14 atoms in the conventional cell
Cell: a = 3.590 Å, b = 6.187 Å, c = 7.449 Å
Al ×2 at 0.0000 0.0000 0.5000
Cr ×2 at 0.5000 0.5000 0.5000
F ×4 at 0.0000 0.2913 0.5000
F ×4 at 0.0000 0.0000 0.2615
F ×2 at 0.5000 0.0000 0.5000
Volume 82.7 Å³ per formula unit, formation energy −3.382 eV/atom

---

### MoW3Se4S4
Space group P3m1 (No. 156), 12 atoms in the conventional cell
Cell: a = 3.213 Å, c = 34.062 Å
Mo ×1 at 0.3333 0.6667 0.2797
W ×1 at 0.0000 0.0000 0.1010
W ×1 at 0.0000 0.0000 0.4648
W ×1 at 0.3333 0.6667 0.6575
Se ×1 at 0.0000 0.0000 0.7072
Se ×1 at 0.3333 0.6667 0.4150
Se ×1 at 0.3333 0.6667 0.5146
Se ×1 at 0.0000 0.0000 0.6076
S ×1 at 0.0000 0.0000 0.3250
S ×1 at 0.3333 0.6667 0.0556
S ×1 at 0.3333 0.6667 0.1465
S ×1 at 0.0000 0.0000 0.2344
Volume 304.5 Å³ per formula unit, formation energy −0.750 eV/atom